## Solid-state reactions, energies at 0 K (calculated)

2 GaCl3 + Lu2Te3 = Ga2Te3 + 2 LuCl3   −298 ± 40 kJ/mol
3 Li2O + La2Te3 = 3 Li2Te + La2O3   −150 ± 40 kJ/mol

3 CaCl2 + 2 LaF3 = 3 CaF2 + 2 LaCl3   1 ± 3 kcal/mol
2 SrI2 + ZrCl4 = 2 SrCl2 + ZrI4   -12 ± 1.8 kcal/mol
6 CaCl2 + Zr3N4 = 2 Ca3N2 + 3 ZrCl4   517 ± 20 kcal/mol
2 Na2S + ZrSe2 = 2 Na2Se + ZrS2   -13 ± 6 kcal/mol
2 Li2Te + HfCl4 = 4 LiCl + HfTe2   -55 ± 8 kcal/mol
3 LiI + GaF3 = 3 LiF + GaI3   -32 ± 1.7 kcal/mol
2 Gd2Se3 + 3 ZrCl4 = 4 GdCl3 + 3 ZrSe2   -79 ± 17 kcal/mol
3 BaBr2 + 2 GdCl3 = 3 BaCl2 + 2 GdBr3   14 ± 3 kcal/mol
3 AgCl + LuI3 = 3 AgI + LuCl3   -48 ± 1.7 kcal/mol
4 RbF + HfCl4 = 4 RbCl + HfF4   -108 ± 2 kcal/mol